# Relaxed crystal structures (computed, ±5 kJ/mol per atom)

Cs5Sb8
Space group P2_1/c (No. 14), 52 atoms in the conventional cell
Cell: a = 7.166 Å, b = 11.310 Å, c = 27.477 Å, β = 96.30 °
Cs ×4 at 0.0209 0.4302 0.9271; neighbours 10 Sb at 3.74–4.52 Å, 7 Cs at 4.34–5.84 Å
Cs ×4 at 0.7575 0.6027 0.4792; neighbours 8 Sb at 3.65–4.67 Å, 7 Cs at 4.23–5.84 Å
Cs ×4 at 0.2666 0.1944 0.1909; neighbours 9 Sb at 3.76–4.49 Å, 7 Cs at 4.15–5.60 Å
Cs ×4 at 0.7890 0.4652 0.7561; neighbours 10 Sb at 3.66–4.48 Å, 6 Cs at 4.15–5.13 Å
Cs ×4 at 0.5310 0.1835 0.8789; neighbours 8 Sb at 3.73–4.16 Å, 8 Cs at 4.44–5.48 Å
Sb ×4 at 0.0216 0.2919 0.3169; neighbours 2 Sb at 2.78–2.85 Å, 6 Cs at 3.66–4.20 Å
Sb ×4 at 0.7426 0.2466 0.0237; neighbours 2 Sb at 2.83 Å, 6 Cs at 3.93–4.19 Å
Sb ×4 at 0.1896 0.8580 0.3371; neighbours 3 Sb at 2.79–2.91 Å, 5 Cs at 3.74–4.48 Å
Sb ×4 at 0.3041 0.8704 0.2431; neighbours 2 Sb at 2.80–2.85 Å, 6 Cs at 3.73–4.18 Å
Sb ×4 at 0.6877 0.3616 0.6140; neighbours 3 Sb at 2.83–2.91 Å, 6 Cs at 3.89–4.67 Å
Sb ×4 at 0.4852 0.4786 0.1267; neighbours 2 Sb at 2.79–2.83 Å, 5 Cs at 3.83–4.11 Å
Sb ×4 at 0.4356 0.4034 0.0279; neighbours 3 Sb at 2.83–2.88 Å, 4 Cs at 3.67–4.38 Å
Sb ×4 at 0.9701 0.9598 0.1090; neighbours 2 Sb at 2.78–2.87 Å, 7 Cs at 3.65–4.52 Å
Volume 553.3 Å³ per formula unit, formation energy -564 kJ/mol

NaMg6Mo
Space group P4/mmm (No. 123), 8 atoms in the conventional cell
Cell: a = 6.256 Å, c = 4.347 Å
Na ×1 at 0.0000 0.0000 0.5000; neighbours 12 Mg at 3.13–3.24 Å
Mg ×2 at 0.0000 0.5000 0.5000; neighbours 8 Mg at 3.11 Å, 2 Mo at 3.13 Å, 2 Na at 3.13 Å
Mg ×4 at 0.7283 0.2717 0.0000; neighbours 8 Mg at 2.86–3.40 Å, 2 Mo at 2.97 Å, 2 Na at 3.24 Å
Mo ×1 at 0.5000 0.5000 0.5000; neighbours 12 Mg at 2.97–3.13 Å
Volume 170.1 Å³ per formula unit, formation energy 176 kJ/mol
Same arrangement of atoms: NaMg6Zr, CaMg6Hf, NaMg6Ti, Mg6TiCr

Fe2N
Space group R3m (No. 160), 9 atoms in the conventional cell
Cell: a = 2.663 Å, c = 13.511 Å
Fe ×3 at 0.0000 0.0000 0.3425; neighbours 3 N at 2.01 Å, 10 Fe at 2.46–2.66 Å
Fe ×3 at 0.6667 0.3333 0.4939; neighbours 3 N at 1.93 Å, 10 Fe at 2.46–2.66 Å
N ×3 at 0.3333 0.6667 0.2472; neighbours 6 Fe at 1.93–2.01 Å
Volume 27.7 Å³ per formula unit, formation energy 18 kJ/mol

Rb2LiVS4
Space group Fddd (No. 70), 64 atoms in the conventional cell, origin choice 2
Cell: a = 5.763 Å, b = 13.017 Å, c = 22.945 Å
Rb ×16 at 0.8750 0.3750 0.0536; neighbours 8 S at 3.37–3.69 Å
Li ×8 at 0.3750 0.8750 0.3750; neighbours 4 S at 2.39 Å
V ×8 at 0.3750 0.3750 0.3750; neighbours 4 S at 2.15 Å
S ×32 at 0.4069 0.0294 0.1786; neighbours 1 V at 2.15 Å, 1 Li at 2.39 Å, 4 Rb at 3.37–3.69 Å
Volume 215.2 Å³ per formula unit, formation energy -1007 kJ/mol

Lu2Ti2O7
Space group Fd-3m (No. 227), 88 atoms in the conventional cell, origin choice 2
Cell: a = 9.966 Å
Lu ×16 at 0.7500 0.2500 0.5000; neighbours 8 O at 2.16–2.43 Å
Ti ×16 at 0.7500 0.7500 0.5000; neighbours 6 O at 1.94 Å
O ×8 at 0.6250 0.1250 0.6250; neighbours 4 Lu at 2.16 Å
O ×48 at 0.6250 0.9178 0.1250; neighbours 2 Ti at 1.94 Å, 2 Lu at 2.43 Å
Volume 123.7 Å³ per formula unit, formation energy -3863 kJ/mol
Same arrangement of atoms: Gd2Ti2O7, Sm2Mo2O7, Ho2Ru2O7, Ho2Ti2O7

NaMgCoO2
Space group R3m (No. 160), 15 atoms in the conventional cell
Cell: a = 3.180 Å, c = 22.927 Å
Na ×3 at 0.3333 0.6667 0.5199; neighbours 3 O at 2.43 Å
Mg ×3 at 0.6667 0.3333 0.6227; neighbours 4 O at 1.97–1.99 Å
Co ×3 at 0.3333 0.6667 0.7360; neighbours 3 O at 1.94 Å
O ×3 at 0.0000 0.0000 0.5896; neighbours 3 Mg at 1.99 Å, 3 Na at 2.43 Å
O ×3 at 0.6667 0.3333 0.7085; neighbours 3 Co at 1.94 Å, 1 Mg at 1.97 Å
Volume 66.9 Å³ per formula unit, formation energy -774 kJ/mol